## Crystal structures (computed, ±1.2 kcal/mol per atom)

HoAu3
Space group Pmmn (No. 59), 8 atoms in the conventional cell, origin choice 2
Cell: a = 4.928 Å, b = 6.051 Å, c = 5.064 Å
Ho ×2 at 0.7500 0.7500 0.6579; neighbours 12 Au at 2.95–3.03 Å, 4 Ho at 4.22 Å
Au ×4 at 0.2500 0.5061 0.8379; neighbours 8 Au at 2.89–3.10 Å, 4 Ho at 2.95–3.01 Å
Au ×2 at 0.2500 0.7500 0.3281; neighbours 8 Au at 2.89–3.03 Å, 4 Ho at 2.98–3.03 Å
Volume 75.5 Å³ per formula unit, formation energy -64 kcal/mol

---

Ho2Au2In
Space group P4/mbm (No. 127), 10 atoms in the conventional cell
Cell: a = 7.771 Å, c = 3.714 Å
Ho ×4 at 0.1698 0.6698 0.5000; neighbours 6 Au at 2.89–2.99 Å, 4 In at 3.43 Å, 7 Ho at 3.71–4.08 Å
In ×2 at 0.0000 0.0000 0.0000; neighbours 4 Au at 3.05 Å, 8 Ho at 3.43 Å
Au ×4 at 0.6286 0.1286 0.0000; neighbours 1 Au at 2.83 Å, 6 Ho at 2.89–2.99 Å, 2 In at 3.05 Å
Volume 112.1 Å³ per formula unit, formation energy -99 kcal/mol
Same arrangement of atoms: MgTb2Ni2, Er2Ni2Sn, Y2Cu2In, La2Pd2Pb

---

Ho2IrAu
Space group Fm-3m (No. 225), 16 atoms in the conventional cell
Cell: a = 6.902 Å
Ho ×8 at 0.2500 0.7500 0.7500; neighbours 4 Ir at 2.99 Å, 4 Au at 2.99 Å, 6 Ho at 3.45 Å
Ir ×4 at 0.5000 0.5000 0.0000; neighbours 8 Ho at 2.99 Å, 6 Au at 3.45 Å
Au ×4 at 0.0000 0.5000 0.0000; neighbours 8 Ho at 2.99 Å, 6 Ir at 3.45 Å
Volume 82.2 Å³ per formula unit, formation energy -77 kcal/mol
Same arrangement of atoms: LiRhHg2, Hf2TcOs, ScZrOs2, NbCo2Ga

---

HoLuAu2
Space group Fm-3m (No. 225), 16 atoms in the conventional cell
Cell: a = 7.015 Å
Ho ×4 at 0.0000 0.5000 0.5000; neighbours 8 Au at 3.04 Å, 6 Lu at 3.51 Å
Lu ×4 at 0.5000 0.5000 0.5000; neighbours 8 Au at 3.04 Å, 6 Ho at 3.51 Å
Au ×8 at 0.2500 0.2500 0.2500; neighbours 4 Lu at 3.04 Å, 4 Ho at 3.04 Å
Volume 86.3 Å³ per formula unit, formation energy -79 kcal/mol
Same arrangement of atoms: YbEuPd2, YbHg2In, BaSrIn2, LaYZn2